Relaxed crystal structure (calculated, ±3 kJ/mol per atom)

### Cs3LiCl4
Space group Amm2 (No. 38), 16 atoms in the conventional cell
Cell: a = 10.007 Å, b = 4.218 Å, c = 12.596 Å
Cs ×4 at 0.7698 0.5000 0.8240; neighbours 7 Cl at 3.42–3.57 Å
Cs ×2 at 0.5000 0.5000 0.5950; neighbours 7 Cl at 3.38–3.60 Å
Li ×2 at 0.0000 0.0000 0.5447; neighbours 4 Cl at 2.35–2.52 Å
Cl ×2 at 0.5000 0.0000 0.8265; neighbours 7 Cs at 3.38–3.60 Å
Cl ×4 at 0.7789 0.0000 0.6071; neighbours 1 Li at 2.35 Å, 5 Cs at 3.45–3.57 Å
Cl ×2 at 0.0000 0.0000 0.9347; neighbours 2 Li at 2.52 Å, 4 Cs at 3.42 Å
Volume 265.8 Å³ per formula unit, formation energy -1705 kJ/mol

* * *

Relaxed crystal structures (±0.03 eV/atom)

### CsLi2Cl3
Space group Pbcn (No. 60), 24 atoms in the conventional cell
Cell: a = 12.268 Å, b = 7.291 Å, c = 6.731 Å
Cs ×4 at 0.0000 0.3079 0.2500; neighbours 10 Cl at 3.49–3.91 Å
Li ×8 at 0.8139 0.8523 0.2397; neighbours 4 Cl at 2.30–2.34 Å
Cl ×8 at 0.7545 0.6006 0.0587; neighbours 3 Li at 2.32–2.34 Å, 3 Cs at 3.70–3.91 Å
Cl ×4 at 0.0000 0.8177 0.2500; neighbours 2 Li at 2.30 Å, 4 Cs at 3.49–3.72 Å
Volume 150.5 Å³ per formula unit, formation energy -2.192 eV/atom

---

### CsLiCl2
Space group C2/c (No. 15), 32 atoms in the conventional cell
Cell: a = 7.149 Å, b = 13.468 Å, c = 9.627 Å, β = 97.54 °
Cs ×8 at 0.7228 0.0970 0.9374; neighbours 8 Cl at 3.44–3.75 Å
Li ×8 at 0.7598 0.3021 0.6342; neighbours 4 Cl at 2.29–2.34 Å
Cl ×4 at 0.5000 0.1026 0.2500; neighbours 2 Li at 2.31 Å, 4 Cs at 3.50–3.59 Å
Cl ×8 at 0.8010 0.1327 0.5916; neighbours 2 Li at 2.33 Å, 4 Cs at 3.44–3.75 Å
Cl ×4 at 0.5000 0.3117 0.7500; neighbours 2 Li at 2.29 Å, 4 Cs at 3.60–3.66 Å
Volume 114.9 Å³ per formula unit, formation energy -2.223 eV/atom

---

### CsLi3Cl4
Space group Cmcm (No. 63), 32 atoms in the conventional cell
Cell: a = 4.423 Å, b = 31.156 Å, c = 5.195 Å
Cs ×4 at 0.5000 0.8463 0.2500; neighbours 12 Cl at 3.41–4.34 Å
Li ×4 at 0.5000 0.7263 0.2500; neighbours 5 Cl at 2.35–2.64 Å
Li ×4 at 0.0000 0.9264 0.7500; neighbours 5 Cl at 2.41–2.61 Å
Li ×4 at 0.5000 0.9667 0.2500; neighbours 5 Cl at 2.35–2.61 Å
Cl ×4 at 0.5000 0.6508 0.2500; neighbours 2 Li at 2.35–2.41 Å, 4 Cs at 3.41 Å
Cl ×4 at 0.5000 0.7420 0.7500; neighbours 4 Li at 2.42–2.64 Å, 4 Cs at 3.53–4.16 Å
Cl ×4 at 0.5000 0.9577 0.7500; neighbours 5 Li at 2.35–2.61 Å, 2 Cs at 4.34 Å
Cl ×4 at 0.0000 0.9345 0.2500; neighbours 4 Li at 2.43–2.61 Å, 2 Cs at 3.53 Å
Volume 179.0 Å³ per formula unit, formation energy -2.160 eV/atom

---

### Cs2LiMoCl6
Space group Fm-3m (No. 225), 40 atoms in the conventional cell
Cell: a = 10.080 Å
Cs ×8 at 0.2500 0.7500 0.7500; neighbours 12 Cl at 3.56 Å
Li ×4 at 0.0000 0.0000 0.0000; neighbours 6 Cl at 2.59 Å
Mo ×4 at 0.0000 0.0000 0.5000; neighbours 6 Cl at 2.45 Å
Cl ×24 at 0.2431 0.5000 0.0000; neighbours 1 Mo at 2.45 Å, 1 Li at 2.59 Å, 4 Cs at 3.56 Å
Volume 256.1 Å³ per formula unit, formation energy -1.853 eV/atom